# Bond lengths by coordination number (computed, machine-learned potential)

{"bond": "B–F", "neighbours": "4", "average length, median (Å)": "1.40", "average length, middle 80% (Å)": "1.39–1.40", "crystals": "71", "example": "H4BNF4"}
{"bond": "Al–F", "neighbours": "4", "average length, median (Å)": "1.68", "average length, middle 80% (Å)": "1.67–1.69", "crystals": "9", "example": "ZnAlH10O7F5"}
{"bond": "Tl–F", "neighbours": "4", "average length, median (Å)": "2.81", "average length, middle 80% (Å)": "2.53–2.95", "crystals": "15", "example": "TlTeF5"}


bond: Al–F, Ga–F, In–F, Tl–F
neighbours: 6, 6, 6, 6
average length, median (Å): 1.80, 1.88, 2.06, 2.57
average length, middle 80% (Å): 1.79–1.81, 1.87–1.90, 2.05–2.57, 2.13–2.83
crystals: 234, 91, 87, 142
example: CaAl2F8, KGaF4, TlInF6, Cs2NaTlF6


Al–Cl: neighbours 6; average length, median 2.31 Å; average length, middle 80% 2.30–2.33 Å; crystals 30; example Na2HgAlCl6. Ga–Cl: neighbours 6; average length, median 2.35 Å; average length, middle 80% 2.34–2.38 Å; crystals 28; example K2InGaCl6. In–Cl: neighbours 6; average length, median 2.51 Å; average length, middle 80% 2.48–3.09 Å; crystals 76; example Rb2InGaCl6. Tl–Cl: neighbours 6; average length, median 2.93 Å; average length, middle 80% 2.55–3.27 Å; crystals 74; example K2TlAuCl6.


| bond | neighbours | average length, median (Å) | average length, middle 80% (Å) | crystals | example |
| --- | --- | --- | --- | --- | --- |
| Al(III)–Cl | 6 | 2.31 | 2.30–2.33 | 18 | Rb2NaAlCl6 |
| Ga(III)–Cl | 6 | 2.35 | 2.34–2.36 | 16 | Cs2KGaCl6 |
| In(III)–Cl | 6 | 2.49 | 2.48–2.51 | 26 | Ba6ZnIn2Cl20 |
| Tl(III)–Cl | 6 | 2.55 | 2.54–2.59 | 20 | Cs11Tl6Cl29 |